Relaxed crystal structures (calculated, machine-learned potential, ±0.05 eV per atom)

### Xe2HF15
Space group Pna2_1 (No. 33), 72 atoms in the conventional cell
Cell: a = 10.679 Å, b = 15.086 Å, c = 6.266 Å
H ×4 at 0.8240 0.3644 0.3057; neighbours 1 F at 0.94 Å
Xe ×4 at 0.7913 0.5375 0.7480; neighbours 7 F at 1.84–2.42 Å
Xe ×4 at 0.5906 0.3172 0.7093; neighbours 7 F at 1.83–2.40 Å
F ×4 at 0.9539 0.4896 0.7275; neighbours 1 Xe at 1.88 Å
F ×4 at 0.8876 0.6380 0.7688; neighbours 1 Xe at 1.84 Å
F ×4 at 0.8103 0.5458 0.0444; neighbours 1 Xe at 1.87 Å
F ×4 at 0.6673 0.6233 0.7809; neighbours 1 Xe at 1.86 Å
F ×4 at 0.8007 0.5709 0.4615; neighbours 1 Xe at 1.87 Å
F ×4 at 0.4301 0.3621 0.7526; neighbours 1 Xe at 1.86 Å
F ×4 at 0.4985 0.2158 0.6773; neighbours 1 Xe at 1.83 Å
F ×4 at 0.7186 0.2346 0.6625; neighbours 1 Xe at 1.87 Å
F ×4 at 0.5836 0.2782 0.9916; neighbours 1 Xe at 1.87 Å
F ×4 at 0.5620 0.3183 0.4151; neighbours 1 Xe at 1.87 Å
F ×4 at 0.7600 0.3899 0.8897; neighbours 2 Xe at 2.40–2.42 Å
F ×4 at 0.6113 0.4704 0.6254; neighbours 2 Xe at 2.30–2.38 Å
F ×4 at 0.4309 0.5385 0.5949
F ×4 at 0.8588 0.3131 0.0797
F ×4 at 0.8122 0.3826 0.4476; neighbours 1 H at 0.94 Å
Volume 252.4 Å³ per formula unit, formation energy -8.41 eV per formula unit

---

### Ba2MgV2S6
Space group P1 (No. 1), 11 atoms in the conventional cell
Cell: a = 6.028 Å, b = 6.274 Å, c = 6.793 Å, α = 102.62 °, β = 99.40 °, γ = 101.72 °
Ba ×1 at 0.7167 0.7294 0.3998; neighbours 9 S at 3.10–3.68 Å
Ba ×1 at 0.2839 0.2687 0.5999; neighbours 9 S at 3.10–3.68 Å
Mg ×1 at 0.0007 0.5001 0.9983; neighbours 6 S at 2.48–2.96 Å
V ×1 at 0.4999 0.9992 0.0003; neighbours 6 S at 2.42–2.58 Å
V ×1 at 0.9998 0.9994 0.0004; neighbours 6 S at 2.39–2.48 Å
S ×1 at 0.6735 0.6833 0.9243; neighbours 2 V at 2.39–2.42 Å, 1 Mg at 2.51 Å, 3 Ba at 3.14–3.68 Å
S ×1 at 0.1621 0.7809 0.7348; neighbours 2 V at 2.42–2.48 Å, 1 Mg at 2.92 Å, 3 Ba at 3.13–3.41 Å
S ×1 at 0.3260 0.3150 0.0757; neighbours 2 V at 2.39–2.42 Å, 1 Mg at 2.52 Å, 3 Ba at 3.14–3.68 Å
S ×1 at 0.2479 0.8556 0.2389; neighbours 2 V at 2.46–2.58 Å, 1 Mg at 2.48 Å, 3 Ba at 3.10–3.54 Å
S ×1 at 0.8374 0.2164 0.2661; neighbours 2 V at 2.42–2.47 Å, 1 Mg at 2.96 Å, 3 Ba at 3.13–3.41 Å
S ×1 at 0.7521 0.1428 0.7616; neighbours 2 V at 2.46–2.58 Å, 1 Mg at 2.48 Å, 3 Ba at 3.10–3.55 Å
Volume 239.6 Å³ per formula unit, formation energy -17.89 eV per formula unit